Crystal structures of Mg3Ce (computed, ±0.6 kcal/mol)

A) P6_3/mmc, 105.2 Å³ per formula unit, relative energy 4.1 kcal/mol; a = 6.822 Å, c = 5.220 Å
   Ce (0.667, 0.333, 0.750): 12 Mg at 3.30–3.41 Å, 6 Ce at 4.73 Å
   Mg (0.162, 0.838, 0.750): 8 Mg at 3.24–3.50 Å, 4 Ce at 3.30–3.41 Å

B) Pmm2, 104.9 Å³ per formula unit, relative energy 13.4 kcal/mol; a = 3.232 Å, b = 5.273 Å, c = 6.157 Å
   Ce (0.000, 0.000, 0.158): 2 Ce at 3.23 Å, 10 Mg at 3.34–3.50 Å
   Mg (0.500, 0.000, 0.654): 8 Mg at 3.19–3.27 Å, 4 Ce at 3.46–3.50 Å
   Mg (0.500, 0.500, 0.363): 6 Mg at 3.19–3.27 Å, 4 Ce at 3.34 Å
   Mg (0.000, 0.500, 0.825): 8 Mg at 3.23–3.27 Å, 2 Ce at 3.34 Å

C) Fm-3m, 100.7 Å³ per formula unit, relative energy 0.0 kcal/mol; a = 7.384 Å
   Ce (0.500, 0.000, 0.000): 14 Mg at 3.20–3.69 Å
   Mg (0.750, 0.250, 0.750): 4 Ce at 3.20 Å, 4 Mg at 3.20 Å
   Mg (0.000, 0.000, 0.000): 8 Mg at 3.20 Å, 6 Ce at 3.69 Å


Crystal structures of Mg3Co (±3 kJ/mol)

a) Fm-3m, 70.1 Å³ per formula unit, relative energy 0.0 kJ/mol; a = 6.544 Å
   Mg (0.250, 0.750, 0.250): 10 Mg at 2.83–3.27 Å, 4 Co at 2.83 Å
   Mg (0.000, 0.000, 0.000): 8 Mg at 2.83 Å, 6 Co at 3.27 Å
   Co (0.500, 0.000, 0.000): 14 Mg at 2.83–3.27 Å

b) Pmm2, 72.0 Å³ per formula unit, relative energy 10.9 kJ/mol; a = 2.930 Å, b = 4.707 Å, c = 5.218 Å
   Mg (0.500, 0.000, 0.659): 8 Mg at 2.92–2.96 Å, 4 Co at 2.97–3.01 Å
   Mg (0.500, 0.500, 0.327): 8 Mg at 2.85–3.14 Å, 4 Co at 2.91 Å
   Mg (0.000, 0.500, 0.860): 2 Co at 2.81 Å, 10 Mg at 2.85–3.14 Å
   Co (0.000, 0.000, 0.154): 10 Mg at 2.81–3.01 Å, 2 Co at 2.93 Å


Crystal structures of Mg3Dy (±0.6 kcal/mol)

1) P6_3/mmc, 98.3 Å³ per formula unit, energy above the lowest 0.0 kcal/mol; a = 6.628 Å, c = 5.169 Å
   Dy (0.333, 0.667, 0.750): 12 Mg at 3.24–3.31 Å, 6 Dy at 4.62 Å
   Mg (0.326, 0.163, 0.750): 8 Mg at 3.19–3.39 Å, 4 Dy at 3.24–3.31 Å

2) Fm-3m, 96.0 Å³ per formula unit, energy above the lowest 0.2 kcal/mol; a = 7.269 Å
   Dy (0.500, 0.500, 0.000): 14 Mg at 3.15–3.63 Å
   Mg (0.250, 0.250, 0.750): 4 Mg at 3.15 Å, 4 Dy at 3.15 Å
   Mg (0.000, 0.500, 0.000): 8 Mg at 3.15 Å, 6 Dy at 3.63 Å


Crystal structures of Mg3Fe2O5 (±6 kJ/mol)

A) P-1, 95.1 Å³ per formula unit, energy above the lowest 0.0 kJ/mol
   Mg: 6 O at 2.06–2.13 Å
   Fe: 6 O at 2.03–2.23 Å
   O: 2 to 3 Fe at 2.03–2.23 Å, 3 to 4 Mg at 2.06–2.13 Å

B) C2/m, 95.0 Å³ per formula unit, energy above the lowest 3.8 kJ/mol
   Mg: 6 O at 2.07–2.14 Å
   Fe: 6 O at 2.09–2.21 Å
   O: 2 to 3 Fe at 2.09–2.21 Å, 3 to 4 Mg at 2.07–2.14 Å